## Mixtures of solids and their lowest-energy products at 0 K (computed)

OsSe2 + ZrSe2: no products of lower energy found
CrTe3 + 2 Tm → Cr + Tm2Te3   -693 ± 20 kJ/mol

---

TlCl + Hg2Cl2: no products of lower energy found
Nd2Se3 + 2 Sm -> Nd + NdSe + 2 SmSe   -225 ± 30 kJ/mol
ReS2 + Tm2S3: no products of lower energy found
IrCl3 + Pt: no products of lower energy found
4 Ge3N4 + 24 Sr -> Sr2Ge + 5 Sr3Ge2N2 + Sr7GeN6   -3176 ± 300 kJ/mol
TlF3 + Au: no products of lower energy found

---

EuBr2 + FeBr2: no products of lower energy found
P2S5 + 5 Zn ⟶ 2 P + 5 ZnS   -209 ± 9 kcal/mol
RuBr3 + CaBr2: no products of lower energy found

---

HgCl2 + ZnCl2: no products of lower energy found
SrBr2 + Mn: no products of lower energy found
4 AgF + Ti = 4 Ag + TiF4   -8.87 ± 0.18 eV
12 PaCl5 + 20 Sm = 7 Pa + 5 PaCl4 + 20 SmCl2   -73.91 ± 0.8 eV
MgSe + Ir: no products of lower energy found
5 PbCl4 + 4 Pa = 3 Pb + 4 PaCl4 + 2 PbCl2   -33.89 ± 0.6 eV
BiBr3 + Ce = Bi + CeBr3   -6.26 ± 0.1 eV
6 Yb2Se3 + W = WSe2 + 4 Yb3Se4   -1.10 ± 1.2 eV